## Polymorphs of Li3Mn3CrO8 (computed, machine-learned potential, ±10 kJ/mol)

A) C2/m, 140.4 Å³ per formula unit, relative energy 0.0 kJ/mol; a = 9.994 Å, b = 5.831 Å, c = 5.971 Å, β = 126.2 °
   Li: 6 O at 2.03–2.26 Å
   Mn: 6 O at 1.91–2.15 Å
   Cr: 6 O at 1.96–1.97 Å
   O: 2 to 3 Mn at 1.91–2.15 Å, 2 to 3 Li at 2.03–2.26 Å, 0 to 1 Cr at 1.96–1.97 Å
B) Cc, 133.6 Å³ per formula unit, relative energy 18.7 kJ/mol; a = 5.811 Å, b = 9.858 Å, c = 9.328 Å, β = 90.8 °
   Li: 6 O at 1.91–2.33 Å
   Mn: 6 O at 1.88–2.16 Å
   Cr: 6 O at 1.97–2.02 Å
   O: 2 to 3 Mn at 1.88–2.16 Å, 0 to 1 Cr at 1.97–2.02 Å, 2 to 3 Li at 1.91–2.33 Å
C) P2_1, 133.6 Å³ per formula unit, relative energy 18.1 kJ/mol; a = 5.704 Å, b = 9.328 Å, c = 5.735 Å, β = 118.9 °
   Li: 6 O at 1.93–2.29 Å
   Mn: 6 O at 1.88–2.12 Å
   Cr: 6 O at 1.98–2.02 Å
   O: 2 to 3 Mn at 1.88–2.12 Å, 0 to 1 Cr at 1.98–2.02 Å, 2 to 3 Li at 1.93–2.29 Å

---

## Polymorphs of LiMn3CrO8 (±8 kJ/mol)

1) R3m, 132.8 Å³ per formula unit, energy above the lowest 0.0 kJ/mol; a = 5.686 Å, c = 14.234 Å
   Li (0.000, 0.000, 0.877): 4 O at 1.91–2.00 Å
   Mn (0.832, 0.664, 0.667): 6 O at 1.88–1.93 Å, 2 Mn at 2.82 Å
   Cr (0.667, 0.333, 0.833): 6 O at 1.96 Å
   O (0.333, 0.667, 0.931): 3 Mn at 1.90 Å
   O (0.966, 0.483, 0.741): 2 Mn at 1.88 Å, 1 Cr at 1.96 Å
   O (0.817, 0.635, 0.924): 1 Li at 1.91 Å, 2 Mn at 1.92 Å, 1 Cr at 1.97 Å
   O (0.000, 0.000, 0.737): 3 Mn at 1.93 Å, 1 Li at 2.00 Å

2) C2/m, 136.3 Å³ per formula unit, energy above the lowest 67.3 kJ/mol; a = 9.910 Å, b = 5.704 Å, c = 5.836 Å, β = 124.3 °
   Li (0.000, 0.000, 0.500): 6 O at 2.17 Å
   Mn (0.500, 0.000, 0.000): 6 O at 1.91–1.94 Å
   Mn (0.750, 0.750, 0.000): 6 O at 1.89–1.92 Å
   Cr (0.500, 0.500, 0.000): 6 O at 1.95 Å
   O (0.981, 0.746, 0.204): 2 Mn at 1.90–1.91 Å, 1 Cr at 1.95 Å, 1 Li at 2.18 Å
   O (0.763, 0.500, 0.794): 3 Mn at 1.92–1.94 Å, 1 Li at 2.17 Å
   O (0.763, 0.000, 0.801): 2 Mn at 1.89 Å, 1 Cr at 1.95 Å

---

## Polymorphs of MnCrO4 (±0.9 kcal/mol)

a) Pnma, 77.7 Å³ per formula unit, energy above the lowest 7.6 kcal/mol
   Mn: 6 O at 2.08–2.32 Å
   Cr: 4 O at 1.63–1.68 Å
   O: 1 Cr at 1.63–1.68 Å, 1 to 2 Mn at 2.08–2.32 Å
b) P2_1/c, 75.1 Å³ per formula unit, energy above the lowest 3.0 kcal/mol
   Mn: 6 O at 2.09–2.23 Å
   Cr: 4 O at 1.63–1.69 Å
   O: 1 Cr at 1.63–1.69 Å, 1 to 2 Mn at 2.09–2.23 Å
c) Cmcm, 76.1 Å³ per formula unit, energy above the lowest 0.0 kcal/mol
   Mn: 6 O at 2.13 Å
   Cr: 4 O at 1.62–1.69 Å
   O: 1 Cr at 1.62–1.69 Å, 1 to 2 Mn at 2.13 Å
d) C2/m, 78.2 Å³ per formula unit, energy above the lowest 1.8 kcal/mol
   Mn: 6 O at 2.07–2.20 Å
   Cr: 4 O at 1.62–1.75 Å
   O: 1 Cr at 1.62–1.75 Å, 1 to 3 Mn at 2.07–2.20 Å

---

## Polymorphs of MnCr2S4 (±7 meV/atom)

a) C2/m, 121.7 Å³ per formula unit, relative energy 22 meV/atom
   Mn: 6 S at 2.52–2.57 Å
   Cr: 6 S at 2.36–2.45 Å
   S: 3 Cr at 2.42–2.45 Å, 2 Mn at 2.57 Å
   S: 3 Cr at 2.36–2.39 Å, 1 Mn at 2.52 Å
b) Fd-3m, 128.3 Å³ per formula unit, relative energy 0 meV/atom
   Mn: 4 S at 2.39 Å
   Cr: 6 S at 2.41 Å
   S: 1 Mn at 2.39 Å, 3 Cr at 2.41 Å